Crystal structures (calculated, machine-learned potential, ±3 kJ/mol per atom)

Li7CoMn4O12
Space group Cm (No. 8), 48 atoms in the conventional cell
Cell: a = 15.165 Å, b = 2.816 Å, c = 10.149 Å, β = 111.12 °
Li ×2 at 0.9948 0.5000 0.7511; neighbours 6 O at 2.02–2.29 Å
Li ×2 at 0.5051 0.0000 0.2437; neighbours 6 O at 1.99–2.14 Å
Li ×2 at 0.6680 0.5000 0.7528; neighbours 6 O at 1.98–2.19 Å
Li ×2 at 0.6697 0.5000 0.2557; neighbours 6 O at 1.99–2.15 Å
Li ×2 at 0.8215 0.0000 0.7609; neighbours 6 O at 2.06–2.30 Å
Li ×2 at 0.8445 0.0000 0.2319; neighbours 5 O at 2.03–2.13 Å
Li ×2 at 0.8334 0.5000 0.9989; neighbours 6 O at 2.04–2.13 Å
Mn ×2 at 0.9956 0.0000 0.0027; neighbours 6 O at 1.78–2.06 Å, 2 Mn at 2.82 Å
Mn ×2 at 0.6706 0.0000 0.9972; neighbours 6 O at 1.78–2.05 Å, 2 Mn at 2.82 Å
Mn ×2 at 0.5004 0.5000 0.4889; neighbours 6 O at 1.93–2.21 Å, 2 Mn at 2.82 Å
Mn ×2 at 0.8317 0.5000 0.5092; neighbours 6 O at 1.92–2.25 Å, 2 Mn at 2.82 Å
Co ×2 at 0.6669 0.0000 0.5029; neighbours 6 O at 1.91–1.95 Å
O ×2 at 0.9250 0.5000 0.8873; neighbours 2 Mn at 1.90 Å, 4 Li at 2.02–2.15 Å
O ×2 at 0.9224 0.5000 0.3760; neighbours 3 Mn at 1.93–2.25 Å, 3 Li at 2.07–2.14 Å
O ×2 at 0.5857 0.5000 0.8914; neighbours 3 Mn at 1.95–2.06 Å, 3 Li at 2.12–2.19 Å
O ×2 at 0.5966 0.5000 0.3835; neighbours 2 Co at 1.91 Å, 3 Li at 1.99–2.12 Å, 1 Mn at 2.10 Å
O ×2 at 0.7386 0.0000 0.8866; neighbours 1 Mn at 1.78 Å, 5 Li at 1.98–2.09 Å
O ×2 at 0.7519 0.0000 0.3991; neighbours 2 Mn at 1.93 Å, 1 Co at 1.94 Å, 2 Li at 2.08 Å
O ×2 at 0.5784 0.0000 0.6027; neighbours 2 Mn at 1.93 Å, 1 Co at 1.95 Å, 3 Li at 2.16–2.29 Å
O ×2 at 0.5806 0.0000 0.1066; neighbours 3 Mn at 1.94–2.05 Å, 3 Li at 2.10–2.15 Å
O ×2 at 0.7389 0.5000 0.6224; neighbours 2 Co at 1.92 Å, 3 Li at 1.98–2.06 Å, 1 Mn at 2.11 Å
O ×2 at 0.7408 0.5000 0.1146; neighbours 2 Mn at 1.90 Å, 4 Li at 2.08–2.13 Å
O ×2 at 0.9106 0.0000 0.6191; neighbours 3 Mn at 1.92–2.21 Å, 3 Li at 2.04–2.30 Å
O ×2 at 0.9286 0.0000 0.1147; neighbours 1 Mn at 1.78 Å, 5 Li at 1.99–2.06 Å
Volume 202.1 Å³ per formula unit, formation energy -4844 kJ/mol

Li9Co5Mn2O16
Space group C2 (No. 5), 64 atoms in the conventional cell
Cell: a = 9.949 Å, b = 11.255 Å, c = 4.853 Å, β = 109.47 °
Li ×4 at 0.7697 0.6211 0.0027; neighbours 6 O at 1.95–2.26 Å
Li ×4 at 0.7560 0.7484 0.5019; neighbours 6 O at 1.94–2.16 Å
Li ×4 at 0.2411 0.3791 0.9933; neighbours 6 O at 2.00–2.16 Å
Li ×4 at 0.2323 0.5026 0.4811; neighbours 6 O at 1.93–2.20 Å
Li ×2 at 0.0000 0.5052 0.0000; neighbours 6 O at 1.98–2.09 Å
Mn ×2 at 0.0000 0.9981 0.0000; neighbours 6 O at 1.88–1.91 Å
Mn ×2 at 0.0000 0.2551 0.0000; neighbours 6 O at 1.83–1.98 Å
Co ×2 at 0.0000 0.1246 0.5000; neighbours 6 O at 1.91 Å
Co ×2 at 0.0000 0.6237 0.5000; neighbours 6 O at 1.91–1.94 Å
Co ×2 at 0.0000 0.7484 0.0000; neighbours 6 O at 1.88–1.96 Å
Co ×2 at 0.0000 0.3761 0.5000; neighbours 6 O at 1.88–1.96 Å
Co ×2 at 0.0000 0.8742 0.5000; neighbours 6 O at 1.89–1.94 Å
O ×4 at 0.1089 0.1227 0.2403; neighbours 2 Mn at 1.91–1.98 Å, 1 Co at 1.92 Å, 3 Li at 2.13–2.26 Å
O ×4 at 0.1145 0.6330 0.2510; neighbours 2 Co at 1.88–1.92 Å, 4 Li at 1.94–1.98 Å
O ×4 at 0.1094 0.2474 0.7450; neighbours 1 Mn at 1.90 Å, 2 Co at 1.91–1.96 Å, 3 Li at 2.08–2.19 Å
O ×4 at 0.1082 0.7522 0.7412; neighbours 3 Co at 1.89–1.94 Å, 3 Li at 2.05–2.16 Å
O ×4 at 0.1147 0.3644 0.2486; neighbours 1 Mn at 1.83 Å, 1 Co at 1.93 Å, 4 Li at 2.01–2.09 Å
O ×4 at 0.1098 0.8779 0.2420; neighbours 1 Mn at 1.88 Å, 2 Co at 1.92–1.96 Å, 3 Li at 2.08–2.20 Å
O ×4 at 0.1138 0.4983 0.7248; neighbours 2 Co at 1.88–1.91 Å, 4 Li at 1.93–2.02 Å
O ×4 at 0.6097 0.5004 0.7448; neighbours 1 Mn at 1.90 Å, 2 Co at 1.92–1.94 Å, 3 Li at 2.10–2.20 Å
Volume 256.2 Å³ per formula unit, formation energy -5854 kJ/mol

Li9Co5Mn2O16
Space group Pm (No. 6), 32 atoms in the conventional cell
Cell: a = 4.946 Å, b = 2.810 Å, c = 18.799 Å, β = 95.33 °
Li ×1 at 0.8409 0.0000 0.1375; neighbours 6 O at 2.05–2.20 Å
Li ×1 at 0.6403 0.0000 0.3717; neighbours 6 O at 2.07–2.21 Å
Li ×1 at 0.3859 0.0000 0.6222; neighbours 6 O at 2.06–2.13 Å
Li ×1 at 0.1354 0.0000 0.8693; neighbours 6 O at 2.07–2.11 Å
Li ×1 at 0.3483 0.5000 0.1339; neighbours 6 O at 1.94–2.18 Å
Li ×1 at 0.1341 0.5000 0.3746; neighbours 6 O at 1.95–2.14 Å
Li ×1 at 0.8857 0.5000 0.6221; neighbours 6 O at 2.06–2.13 Å
Li ×1 at 0.6350 0.5000 0.8694; neighbours 6 O at 2.07–2.11 Å
Li ×1 at 0.7384 0.5000 0.2533; neighbours 6 O at 1.98–2.04 Å
Mn ×1 at 0.9877 0.5000 0.9998; neighbours 6 O at 1.91–2.14 Å, 2 Mn at 2.81 Å
Mn ×1 at 0.4887 0.0000 0.0004; neighbours 6 O at 1.91–2.15 Å, 2 Mn at 2.81 Å
Co ×1 at 0.5097 0.5000 0.5001; neighbours 6 O at 1.91–1.93 Å
Co ×1 at 0.2612 0.5000 0.7466; neighbours 6 O at 1.92 Å
Co ×1 at 0.2394 0.0000 0.2535; neighbours 6 O at 1.79–1.92 Å
Co ×1 at 0.0095 0.0000 0.4999; neighbours 6 O at 1.92 Å
Co ×1 at 0.7613 0.0000 0.7466; neighbours 6 O at 1.92 Å
O ×1 at 0.1430 0.0000 0.0586; neighbours 3 Mn at 1.91–2.11 Å, 3 Li at 2.18–2.20 Å
O ×1 at 0.9675 0.0000 0.3103; neighbours 1 Co at 1.79 Å, 5 Li at 1.98–2.07 Å
O ×1 at 0.6971 0.0000 0.5544; neighbours 3 Co at 1.92 Å, 3 Li at 2.06–2.09 Å
O ×1 at 0.4481 0.0000 0.8006; neighbours 3 Co at 1.92 Å, 3 Li at 2.07–2.11 Å
O ×1 at 0.6449 0.5000 0.0599; neighbours 3 Mn at 1.91–2.12 Å, 3 Li at 2.11–2.19 Å
O ×1 at 0.4159 0.5000 0.3088; neighbours 2 Co at 1.91 Å, 4 Li at 1.95–2.09 Å
O ×1 at 0.1961 0.5000 0.5543; neighbours 3 Co at 1.92 Å, 3 Li at 2.06–2.09 Å
O ×1 at 0.9483 0.5000 0.8006; neighbours 3 Co at 1.92 Å, 3 Li at 2.07–2.11 Å
O ×1 at 0.5124 0.0000 0.1960; neighbours 1 Co at 1.81 Å, 5 Li at 1.96–2.05 Å
O ×1 at 0.3240 0.0000 0.4474; neighbours 3 Co at 1.91 Å, 3 Li at 2.12–2.21 Å
O ×1 at 0.0745 0.0000 0.6930; neighbours 3 Co at 1.92 Å, 3 Li at 2.10–2.13 Å
O ×1 at 0.8329 0.0000 0.9389; neighbours 3 Mn at 1.93–2.15 Å, 3 Li at 2.08–2.10 Å
O ×1 at 0.0626 0.5000 0.1977; neighbours 2 Co at 1.92 Å, 4 Li at 1.94–2.06 Å
O ×1 at 0.8219 0.5000 0.4464; neighbours 3 Co at 1.92 Å, 3 Li at 2.13–2.14 Å
O ×1 at 0.5745 0.5000 0.6930; neighbours 3 Co at 1.92 Å, 3 Li at 2.09–2.13 Å
O ×1 at 0.3347 0.5000 0.9394; neighbours 3 Mn at 1.93–2.14 Å, 3 Li at 2.07–2.11 Å
Volume 260.2 Å³ per formula unit, formation energy -5647 kJ/mol

Li9Co5Mn2O16
Space group Cm (No. 8), 64 atoms in the conventional cell
Cell: a = 20.489 Å, b = 2.816 Å, c = 9.754 Å, β = 113.49 °
Li ×2 at 0.1425 0.0000 0.9554; neighbours 6 O at 1.94–2.35 Å
Li ×2 at 0.3638 0.5000 0.0580; neighbours 6 O at 1.85–2.28 Å
Li ×2 at 0.1309 0.5000 0.1914; neighbours 6 O at 1.91–2.19 Å
Li ×2 at 0.1293 0.5000 0.6961; neighbours 6 O at 1.91–2.22 Å
Li ×2 at 0.3676 0.0000 0.8082; neighbours 6 O at 1.99–2.20 Å
Li ×2 at 0.1251 0.0000 0.4448; neighbours 6 O at 2.00–2.17 Å
Li ×2 at 0.3743 0.5000 0.5611; neighbours 6 O at 1.96–2.14 Å
Li ×2 at 0.3656 0.0000 0.2857; neighbours 6 O at 1.87–2.40 Å
Li ×2 at 0.2537 0.5000 0.1181; neighbours 6 O at 1.95–2.13 Å
Mn ×2 at 0.0008 0.0000 0.0008; neighbours 6 O at 1.90–1.91 Å, 2 Mn at 2.82 Å
Mn ×2 at 0.2489 0.0000 0.3674; neighbours 6 O at 1.77–2.00 Å, 2 Mn at 2.82 Å
Co ×2 at 0.4984 0.0000 0.2505; neighbours 6 O at 1.89–1.96 Å
Co ×2 at 0.4994 0.5000 0.5004; neighbours 6 O at 1.91 Å
Co ×2 at 0.2497 0.5000 0.6253; neighbours 6 O at 1.89–1.93 Å
Co ×2 at 0.0016 0.5000 0.7507; neighbours 6 O at 1.89–1.96 Å
Co ×2 at 0.2502 0.0000 0.8779; neighbours 6 O at 1.86–1.98 Å
O ×2 at 0.0561 0.5000 0.9676; neighbours 2 Mn at 1.91 Å, 1 Co at 1.96 Å, 3 Li at 2.11–2.30 Å
O ×2 at 0.3103 0.0000 0.0802; neighbours 5 Li at 1.85–1.95 Å, 1 Co at 1.86 Å
O ×2 at 0.0531 0.0000 0.2112; neighbours 1 Mn at 1.90 Å, 2 Co at 1.93 Å, 3 Li at 2.17–2.19 Å
O ×2 at 0.0538 0.0000 0.7114; neighbours 3 Co at 1.90 Å, 3 Li at 2.14–2.35 Å
O ×2 at 0.3043 0.5000 0.8333; neighbours 3 Co at 1.89–1.94 Å, 3 Li at 1.99–2.04 Å
O ×2 at 0.0527 0.5000 0.4593; neighbours 3 Co at 1.89–1.92 Å, 3 Li at 2.09–2.22 Å
O ×2 at 0.3051 0.0000 0.5891; neighbours 2 Co at 1.93 Å, 1 Mn at 2.00 Å, 3 Li at 2.01–2.09 Å
O ×2 at 0.3070 0.5000 0.3507; neighbours 2 Mn at 1.89 Å, 4 Li at 1.96–2.10 Å
O ×2 at 0.1931 0.5000 0.9019; neighbours 2 Co at 1.90 Å, 4 Li at 1.91–1.98 Å
O ×2 at 0.4458 0.0000 0.0333; neighbours 2 Mn at 1.91 Å, 1 Co at 1.96 Å, 3 Li at 2.14–2.28 Å
O ×2 at 0.1905 0.0000 0.1759; neighbours 1 Mn at 1.77 Å, 5 Li at 1.91–2.13 Å
O ×2 at 0.1947 0.0000 0.6583; neighbours 3 Co at 1.91–1.98 Å, 3 Li at 2.00–2.08 Å
O ×2 at 0.4468 0.5000 0.7913; neighbours 1 Mn at 1.90 Å, 2 Co at 1.94 Å, 3 Li at 2.14–2.20 Å
O ×2 at 0.1946 0.5000 0.4128; neighbours 1 Co at 1.93 Å, 2 Mn at 1.95 Å, 3 Li at 2.03–2.11 Å
O ×2 at 0.4471 0.0000 0.5428; neighbours 3 Co at 1.89–1.91 Å, 3 Li at 2.11–2.40 Å
O ×2 at 0.4457 0.5000 0.2889; neighbours 3 Co at 1.90 Å, 3 Li at 2.15–2.21 Å
Volume 258.0 Å³ per formula unit, formation energy -5804 kJ/mol